Crystal structures (computed, from a machine-learned potential, ±0.03 eV per atom)

### Na14Zn4In4Si5S7O48
Space group P1 (No. 1), 246 atoms in the conventional cell
Cell: a = 8.948 Å, b = 15.676 Å, c = 21.829 Å, α = 87.36 °, β = 89.80 °, γ = 89.86 °
Na: neighbours 6 to 9 O at 2.26–3.05 Å
Zn: neighbours 3 to 5 O at 1.87–2.32 Å
In: neighbours 6 O at 1.98–2.68 Å
Si: neighbours 4 O at 1.61–1.66 Å
S: neighbours 4 O at 1.44–1.50 Å
O: neighbours 0 to 1 Si at 1.61–1.66 Å, 0 to 1 Zn at 1.87–2.32 Å, 0 to 4 Na at 2.26–3.05 Å, 0 to 1 S at 1.44–1.50 Å, 0 to 1 In at 1.98–2.68 Å
Volume 1019.5 Å³ per formula unit, formation energy -175.20 eV per formula unit

### Na7ZnIn3Si3S3O24
Space group P1 (No. 1), 123 atoms in the conventional cell
Cell: a = 8.964 Å, b = 9.071 Å, c = 21.814 Å, α = 89.91 °, β = 89.46 °, γ = 60.40 °
Na: neighbours 6 to 9 O at 2.25–2.99 Å
Zn: neighbours 4 to 5 O at 1.91–2.22 Å
In: neighbours 6 O at 1.99–2.53 Å
Si: neighbours 4 O at 1.60–1.66 Å
S: neighbours 4 O at 1.45–1.49 Å
O: neighbours 0 to 1 S at 1.45–1.49 Å, 0 to 1 Zn at 1.91–2.22 Å, 0 to 4 Na at 2.25–2.99 Å, 0 to 1 Si at 1.60–1.66 Å, 0 to 1 In at 1.99–2.53 Å
Volume 514.1 Å³ per formula unit, formation energy -89.68 eV per formula unit